Crystal structure (computed, ±1.2 kcal/mol per atom)

Mg3Tm
Space group P6_3/mmc (No. 194), 8 atoms in the conventional cell
Cell: a = 6.597 Å, c = 5.159 Å
Tm ×2 at 0.6667 0.3333 0.2500; neighbours 12 Mg at 3.23–3.30 Å, 6 Tm at 4.60 Å
Mg ×6 at 0.1634 0.3269 0.2500; neighbours 8 Mg at 3.18–3.36 Å, 4 Tm at 3.23–3.30 Å
Volume 97.2 Å³ per formula unit, formation energy -6 kcal/mol
Same arrangement of atoms: PuMn3, PrLu3, YbCd3